# Relaxed crystal structures (computed, ±1.2 kcal/mol per atom)

### NiSn2N2
Space group Pnma (No. 62), 20 atoms in the conventional cell
Cell: a = 7.246 Å, b = 3.333 Å, c = 12.147 Å
Ni ×4 at 0.2784 0.2500 0.3714; neighbours 2 N at 1.90–1.93 Å
Sn ×4 at 0.1363 0.2500 0.0879; neighbours 3 N at 2.14–2.18 Å
Sn ×4 at 0.5013 0.2500 0.8474; neighbours 3 N at 2.16–2.18 Å
N ×4 at 0.2099 0.2500 0.5254; neighbours 1 Ni at 1.93 Å, 3 Sn at 2.14–2.16 Å
N ×4 at 0.3406 0.2500 0.2193; neighbours 1 Ni at 1.90 Å, 3 Sn at 2.18 Å
Volume 73.3 Å³ per formula unit, formation energy 28 kcal/mol

---

### Sr3NiN3
Space group P6_3/m (No. 176), 14 atoms in the conventional cell
Cell: a = 7.480 Å, c = 5.323 Å
Sr ×6 at 0.9157 0.6361 0.2500; neighbours 5 N at 2.57–2.70 Å
Ni ×2 at 0.6667 0.3333 0.7500; neighbours 3 N at 1.81 Å
N ×6 at 0.8936 0.5875 0.7500; neighbours 1 Ni at 1.81 Å, 5 Sr at 2.57–2.70 Å
Volume 129.0 Å³ per formula unit, formation energy -73 kcal/mol
Same arrangement of atoms: Sr3RuN3, Ba3AlN3, Ba3OsN3, Ca3FeN3

---

### Sr3Ni3N5
Space group P-1 (No. 2), 22 atoms in the conventional cell
Cell: a = 6.106 Å, b = 7.336 Å, c = 8.194 Å, α = 68.15 °, β = 71.43 °, γ = 82.06 °
Sr ×2 at 0.8618 0.4022 0.3956; neighbours 6 N at 2.48–3.09 Å
Sr ×2 at 0.1999 0.8745 0.1277; neighbours 7 N at 2.63–3.03 Å
Sr ×2 at 0.5201 0.6826 0.7871; neighbours 7 N at 2.56–3.16 Å
Ni ×2 at 0.0902 0.3373 0.0210; neighbours 4 N at 1.84–1.98 Å
Ni ×2 at 0.8136 0.9840 0.4313; neighbours 3 N at 1.77–1.84 Å
Ni ×2 at 0.6028 0.8055 0.3104; neighbours 3 N at 1.78–1.88 Å
N ×2 at 0.8910 0.1445 0.1953; neighbours 2 Ni at 1.80–1.84 Å, 4 Sr at 2.63–2.93 Å
N ×2 at 0.8220 0.7283 0.4414; neighbours 2 Ni at 1.84–1.88 Å, 4 Sr at 2.52–2.82 Å
N ×2 at 0.1568 0.5311 0.0941; neighbours 2 Ni at 1.87–1.98 Å, 4 Sr at 2.48–2.74 Å
N ×2 at 0.3438 0.9325 0.3867; neighbours 2 Ni at 1.77 Å, 3 Sr at 2.64–2.76 Å
N ×2 at 0.6292 0.7188 0.1261; neighbours 2 Ni at 1.80–1.85 Å, 5 Sr at 2.71–3.16 Å
Volume 161.4 Å³ per formula unit, formation energy -43 kcal/mol